## Coordination of Ac by O alone, 22 crystal sites (calculated)

neighbours  share
5           5%
6           23%
7           5%
8           5%
9           5%
12          59%